## Crystal structures (computed, ±0.07 eV/atom)

CeSe2
Space group P1 (No. 1), 36 atoms in the conventional cell
Cell: a = 7.969 Å, b = 11.902 Å, c = 12.457 Å, α = 62.22 °, β = 83.16 °, γ = 77.84 °
Ce ×1 at 0.8302 0.1482 0.1894; neighbours 9 Se at 2.90–3.94 Å
Ce ×1 at 0.7382 0.0527 0.6198; neighbours 8 Se at 2.85–3.54 Å
Ce ×1 at 0.7075 0.5369 0.2230; neighbours 8 Se at 2.80–3.80 Å
Ce ×1 at 0.6071 0.6641 0.8450; neighbours 10 Se at 2.97–3.99 Å
Ce ×1 at 0.7706 0.7603 0.4438; neighbours 8 Se at 2.89–3.20 Å
Ce ×1 at 0.8105 0.3367 0.7576; neighbours 7 Se at 2.92–3.25 Å
Ce ×1 at 0.1105 0.8921 0.9066; neighbours 8 Se at 2.99–3.35 Å
Ce ×1 at 0.2273 0.8011 0.5739; neighbours 8 Se at 2.94–3.68 Å
Ce ×1 at 0.2989 0.4237 0.7837; neighbours 7 Se at 2.88–3.06 Å
Ce ×1 at 0.2831 0.4296 0.0919; neighbours 8 Se at 2.93–4.01 Å
Ce ×1 at 0.2573 0.1793 0.4824; neighbours 7 Se at 2.89–3.25 Å
Ce ×1 at 0.2348 0.5977 0.3358; neighbours 7 Se at 2.79–3.54 Å
Se ×1 at 0.0070 0.1501 0.6793; neighbours 4 Ce at 2.91–3.08 Å
Se ×1 at 0.9576 0.7898 0.1926; neighbours 1 Se at 2.43 Å, 4 Ce at 2.88–3.80 Å
Se ×1 at 0.2744 0.1982 0.0123; neighbours 1 Se at 2.46 Å, 3 Ce at 2.88–3.94 Å
Se ×1 at 0.0270 0.1273 0.9760; neighbours 1 Se at 2.46 Å, 3 Ce at 3.01–3.22 Å
Se ×1 at 0.8504 0.7188 0.9866; neighbours 1 Se at 2.38 Å, 3 Ce at 2.99–3.12 Å
Se ×1 at 0.0694 0.8837 0.2991; neighbours 1 Se at 2.43 Å, 4 Ce at 3.01–3.41 Å
Se ×1 at 0.3944 0.9302 0.7029; neighbours 5 Ce at 3.04–3.22 Å
Se ×1 at 0.5401 0.6664 0.3548; neighbours 3 Ce at 2.79–2.89 Å
Se ×1 at 0.5762 0.3369 0.9702; neighbours 5 Ce at 2.93–3.51 Å
Se ×1 at 0.5617 0.9961 0.2469; neighbours 1 Se at 2.38 Å, 2 Ce at 2.90–3.04 Å
Se ×1 at 0.5183 0.2225 0.7341; neighbours 1 Se at 2.46 Å, 3 Ce at 2.92–3.13 Å
Se ×1 at 0.7270 0.9415 0.9003; neighbours 1 Se at 2.38 Å, 3 Ce at 2.99–3.99 Å
Se ×1 at 0.0133 0.0729 0.4185; neighbours 4 Ce at 2.89–3.12 Å
Se ×1 at 0.0607 0.4204 0.3095; neighbours 4 Ce at 2.91–3.03 Å
Se ×1 at 0.9225 0.4121 0.0696; neighbours 1 Se at 2.36 Å, 4 Ce at 2.98–3.72 Å
Se ×1 at 0.9333 0.4842 0.8577; neighbours 1 Se at 2.36 Å, 4 Ce at 2.94–4.01 Å
Se ×1 at 0.8660 0.7960 0.6536; neighbours 4 Ce at 2.85–3.04 Å
Se ×1 at 0.0636 0.5325 0.5767; neighbours 5 Ce at 2.96–3.68 Å
Se ×1 at 0.5204 0.3122 0.5116; neighbours 1 Se at 2.46 Å, 4 Ce at 2.96–3.71 Å
Se ×1 at 0.3906 0.6641 0.0762; neighbours 5 Ce at 2.99–3.18 Å
Se ×1 at 0.5449 0.3103 0.2793; neighbours 4 Ce at 2.94–3.25 Å
Se ×1 at 0.5610 0.5918 0.6502; neighbours 5 Ce at 2.99–3.13 Å
Se ×1 at 0.2388 0.6480 0.8410; neighbours 5 Ce at 2.96–3.30 Å
Se ×1 at 0.5057 0.9717 0.4481; neighbours 1 Se at 2.38 Å, 5 Ce at 2.94–3.93 Å
Volume 85.1 Å³ per formula unit, formation energy −1.739 eV/atom

LiMnF5
Space group P-1 (No. 2), 14 atoms in the conventional cell
Cell: a = 4.979 Å, b = 5.247 Å, c = 6.893 Å, α = 109.31 °, β = 97.57 °, γ = 104.56 °
Li ×2 at 0.4824 0.6871 0.2205; neighbours 5 F at 1.90–2.21 Å
Mn ×1 at 0.0000 0.5000 0.5000; neighbours 6 F at 1.77–1.86 Å
Mn ×1 at 0.0000 0.0000 0.0000; neighbours 6 F at 1.77–1.85 Å
F ×2 at 0.1792 0.3690 0.6651; neighbours 1 Mn at 1.77 Å, 1 Li at 1.90 Å
F ×2 at 0.6716 0.3219 0.5406; neighbours 1 Mn at 1.77 Å, 1 Li at 1.92 Å
F ×2 at 0.2898 0.3021 0.0318; neighbours 1 Mn at 1.78 Å, 2 Li at 1.91–2.21 Å
F ×2 at 0.9532 0.1670 0.2706; neighbours 2 Mn at 1.85 Å
F ×2 at 0.7544 0.1413 0.8975; neighbours 1 Mn at 1.77 Å, 1 Li at 1.90 Å
Volume 79.9 Å³ per formula unit, formation energy −2.604 eV/atom

LiCuPO4
Space group Pna2_1 (No. 33), 28 atoms in the conventional cell
Cell: a = 7.635 Å, b = 8.227 Å, c = 4.895 Å
Li ×4 at 0.9758 0.1598 0.4992; neighbours 4 O at 1.94–2.25 Å
Cu ×4 at 0.3415 0.0598 0.9476; neighbours 5 O at 1.93–2.15 Å
P ×4 at 0.7575 0.0476 0.9752; neighbours 4 O at 1.51–1.57 Å
O ×4 at 0.8718 0.0153 0.2299; neighbours 1 P at 1.54 Å, 2 Li at 1.94–2.17 Å, 1 Cu at 2.04 Å
O ×4 at 0.2342 0.1055 0.2964; neighbours 1 P at 1.53 Å, 1 Cu at 1.93 Å, 1 Li at 2.25 Å
O ×4 at 0.5721 0.0576 0.1147; neighbours 1 P at 1.57 Å, 2 Cu at 1.94–2.01 Å
O ×4 at 0.8047 0.1950 0.8063; neighbours 1 P at 1.51 Å, 1 Li at 2.01 Å, 1 Cu at 2.15 Å
Volume 76.9 Å³ per formula unit, formation energy −2.073 eV/atom

NbFeSb
Space group F-43m (No. 216), 12 atoms in the conventional cell
Cell: a = 5.923 Å
Nb ×4 at 0.2500 0.2500 0.2500; neighbours 4 Fe at 2.56 Å, 6 Sb at 2.96 Å
Fe ×4 at 0.5000 0.5000 0.5000; neighbours 4 Nb at 2.56 Å, 4 Sb at 2.56 Å
Sb ×4 at 0.7500 0.7500 0.7500; neighbours 4 Fe at 2.56 Å, 6 Nb at 2.96 Å
Volume 52.0 Å³ per formula unit, formation energy −0.379 eV/atom
Same arrangement of atoms: MnPdTe, RuIrCd, NaBeSb, CaReBi

Sr2La3Cr3Ti2O15
Space group P1 (No. 1), 100 atoms in the conventional cell
Cell: a = 5.470 Å, b = 5.507 Å, c = 38.695 Å, α = 90.02 °, β = 90.07 °, γ = 90.04 °
Sr: neighbours 12 O at 2.48–3.12 Å
La: neighbours 12 O at 2.40–3.16 Å
Ti: neighbours 6 O at 1.91–2.02 Å
Cr: neighbours 6 O at 1.95–1.99 Å
O: neighbours 0 to 2 Ti at 1.91–2.02 Å, 0 to 2 Cr at 1.95–1.99 Å, 0 to 2 Sr at 2.48–3.12 Å, 2 to 4 La at 2.40–3.16 Å
Volume 291.4 Å³ per formula unit, formation energy −3.290 eV/atom

ThVB4
Space group Cmmm (No. 65), 24 atoms in the conventional cell
Cell: a = 7.427 Å, b = 9.581 Å, c = 3.652 Å
Th ×4 at 0.0000 0.1984 0.0000; neighbours 14 B at 2.73–2.83 Å, 4 V at 3.13 Å, 5 Th at 3.65–3.84 Å
V ×4 at 0.6635 0.0000 0.0000; neighbours 10 B at 2.35–2.39 Å, 3 V at 2.43–3.65 Å, 4 Th at 3.13 Å
B ×8 at 0.7216 0.8453 0.5000; neighbours 3 B at 1.76–1.87 Å, 2 V at 2.39 Å, 4 Th at 2.79–2.83 Å
B ×4 at 0.8696 0.0000 0.5000; neighbours 3 B at 1.85–1.94 Å, 2 V at 2.38 Å, 4 Th at 2.81 Å
B ×4 at 0.0000 0.4107 0.5000; neighbours 3 B at 1.71–1.76 Å, 4 V at 2.35 Å, 2 Th at 2.73 Å
Volume 65.0 Å³ per formula unit, formation energy −0.717 eV/atom